Relaxed crystal structure (computed, ±0.03 eV/atom)

### Ba4MgCo4O10
Space group Cm (No. 8), 38 atoms in the conventional cell
Cell: a = 7.854 Å, b = 18.292 Å, c = 5.431 Å, β = 133.51 °
Ba ×4; neighbours 9 O at 2.67–3.50 Å
Ba ×4; neighbours 9 O at 2.65–3.42 Å
Mg ×2; neighbours 5 O at 2.03–2.21 Å
Co ×4; neighbours 4 O at 1.96 Å
Co ×2; neighbours 4 O at 1.83–1.96 Å
Co ×2; neighbours 4 O at 1.85–1.93 Å
O ×4; neighbours 2 Co at 1.97 Å, 4 Ba at 2.65–2.82 Å
O ×4; neighbours 2 Co at 1.96 Å, 4 Ba at 2.66–2.84 Å
O ×4; neighbours 1 Co at 1.83 Å, 1 Mg at 2.21 Å, 4 Ba at 2.82–3.42 Å
O ×4; neighbours 1 Co at 1.85 Å, 1 Mg at 2.10 Å, 4 Ba at 2.67–3.50 Å
O ×2; neighbours 2 Co at 1.88–1.96 Å, 2 Ba at 2.70 Å
O ×2; neighbours 2 Co at 1.92 Å, 1 Mg at 2.03 Å, 2 Ba at 2.83 Å
Volume 283.0 Å³ per formula unit, formation energy -2.082 eV/atom